Crystal structures (computed, machine-learned potential, ±0.05 eV/atom)

### Fe5Ni4P3
Space group P1 (No. 1), 48 atoms in the conventional cell
Cell: a = 4.407 Å, b = 6.712 Å, c = 19.132 Å, α = 87.60 °, β = 83.61 °, γ = 71.05 °
Fe ×1 at 0.3103 0.8169 0.0105; neighbours 2 P at 2.31–2.37 Å, 6 Fe at 2.37–2.94 Å, 6 Ni at 2.49–2.88 Å
Fe ×1 at 0.6465 0.8159 0.3436; neighbours 2 P at 2.31–2.36 Å, 7 Fe at 2.37–3.48 Å, 6 Ni at 2.49–2.87 Å
Fe ×1 at 0.9773 0.8161 0.6771; neighbours 2 P at 2.31–2.37 Å, 7 Fe at 2.38–3.48 Å, 6 Ni at 2.48–2.87 Å
Fe ×1 at 0.4775 0.1854 0.3234; neighbours 2 P at 2.29–2.36 Å, 7 Fe at 2.37–2.93 Å, 5 Ni at 2.50–2.82 Å
Fe ×1 at 0.8092 0.1857 0.6566; neighbours 2 P at 2.29–2.37 Å, 7 Fe at 2.38–2.92 Å, 5 Ni at 2.50–2.82 Å
Fe ×1 at 0.1377 0.1850 0.9892; neighbours 2 P at 2.31–2.37 Å, 6 Fe at 2.37–2.94 Å, 6 Ni at 2.49–2.89 Å
Fe ×1 at 0.7259 0.0304 0.0617; neighbours 2 P at 2.27–2.40 Å, 7 Fe at 2.37–3.46 Å, 6 Ni at 2.49–2.80 Å
Fe ×1 at 0.0606 0.0307 0.3958; neighbours 2 P at 2.29–2.37 Å, 8 Fe at 2.38–3.44 Å, 5 Ni at 2.49–2.82 Å
Fe ×1 at 0.3914 0.0311 0.7294; neighbours 2 P at 2.29–2.37 Å, 8 Fe at 2.38–3.43 Å, 5 Ni at 2.49–2.82 Å
Fe ×1 at 0.1534 0.9729 0.2721; neighbours 2 P at 2.28–2.39 Å, 7 Fe at 2.38–3.47 Å, 6 Ni at 2.49–2.79 Å
Fe ×1 at 0.4845 0.9730 0.6059; neighbours 2 P at 2.28–2.40 Å, 7 Fe at 2.38–3.50 Å, 6 Ni at 2.50–2.79 Å
Fe ×1 at 0.8154 0.9714 0.9386; neighbours 2 P at 2.28–2.40 Å, 7 Fe at 2.37–3.48 Å, 6 Ni at 2.50–2.79 Å
Fe ×1 at 0.0707 0.3929 0.4435; neighbours 4 P at 2.29 Å, 4 Ni at 2.53–2.63 Å, 7 Fe at 2.65–3.48 Å
Fe ×1 at 0.4020 0.3931 0.7768; neighbours 4 P at 2.29 Å, 4 Ni at 2.53–2.63 Å, 7 Fe at 2.65–3.48 Å
Fe ×1 at 0.1192 0.6725 0.1318; neighbours 4 P at 2.28–2.32 Å, 7 Ni at 2.53–2.99 Å, 4 Fe at 2.54–3.47 Å
Fe ×1 at 0.4527 0.6693 0.4644; neighbours 4 P at 2.29–2.31 Å, 5 Ni at 2.54–3.01 Å, 6 Fe at 2.54–3.50 Å
Fe ×1 at 0.7844 0.6691 0.7981; neighbours 4 P at 2.29–2.32 Å, 5 Ni at 2.54–3.01 Å, 6 Fe at 2.54–3.48 Å
Fe ×1 at 0.2576 0.3296 0.2015; neighbours 4 P at 2.28–2.32 Å, 7 Ni at 2.52–3.00 Å, 4 Fe at 2.54–3.46 Å
Fe ×1 at 0.5899 0.3271 0.5346; neighbours 4 P at 2.28–2.34 Å, 5 Ni at 2.52–3.03 Å, 6 Fe at 2.54–3.44 Å
Fe ×1 at 0.9219 0.3261 0.8679; neighbours 4 P at 2.28–2.33 Å, 5 Ni at 2.52–3.03 Å, 6 Fe at 2.54–3.43 Å
Ni ×1 at 0.9276 0.6120 0.0170; neighbours 3 P at 2.20–2.33 Å, 6 Fe at 2.49–2.80 Å, 4 Ni at 2.52–2.71 Å
Ni ×1 at 0.2654 0.6107 0.3486; neighbours 3 P at 2.19–2.37 Å, 7 Fe at 2.49–2.82 Å, 3 Ni at 2.61–2.70 Å
Ni ×1 at 0.5960 0.6115 0.6823; neighbours 3 P at 2.19–2.37 Å, 7 Fe at 2.48–2.82 Å, 3 Ni at 2.60–2.71 Å
Ni ×1 at 0.8963 0.3915 0.3164; neighbours 3 P at 2.21–2.33 Å, 7 Fe at 2.50–2.79 Å, 3 Ni at 2.53–2.70 Å
Ni ×1 at 0.2279 0.3916 0.6497; neighbours 3 P at 2.21–2.33 Å, 7 Fe at 2.50–2.79 Å, 3 Ni at 2.53–2.71 Å
Ni ×1 at 0.5569 0.3892 0.9832; neighbours 3 P at 2.20–2.32 Å, 6 Fe at 2.49–2.79 Å, 4 Ni at 2.53–2.71 Å
Ni ×1 at 0.1634 0.0529 0.1295; neighbours 3 P at 2.22–2.36 Å, 7 Fe at 2.49–2.79 Å, 3 Ni at 2.52–2.69 Å
Ni ×1 at 0.5028 0.0449 0.4640; neighbours 3 P at 2.21–2.37 Å, 8 Fe at 2.49–2.82 Å, 2 Ni at 2.66–2.69 Å
Ni ×1 at 0.8341 0.0448 0.7973; neighbours 3 P at 2.20–2.36 Å, 8 Fe at 2.49–2.82 Å, 2 Ni at 2.67–2.69 Å
Ni ×1 at 0.6784 0.9501 0.2036; neighbours 3 P at 2.21–2.35 Å, 7 Fe at 2.49–2.79 Å, 3 Ni at 2.52–2.69 Å
Ni ×1 at 0.0123 0.9479 0.5370; neighbours 3 P at 2.22–2.36 Å, 7 Fe at 2.50–2.79 Å, 3 Ni at 2.52–2.69 Å
Ni ×1 at 0.3440 0.9463 0.8707; neighbours 3 P at 2.22–2.36 Å, 7 Fe at 2.50–2.78 Å, 3 Ni at 2.52–2.69 Å
Ni ×1 at 0.5662 0.6058 0.2227; neighbours 4 P at 2.29–2.31 Å, 4 Ni at 2.52–2.61 Å, 6 Fe at 2.68–3.00 Å
Ni ×1 at 0.8927 0.6058 0.5566; neighbours 4 P at 2.27–2.32 Å, 3 Ni at 2.52–2.60 Å, 7 Fe at 2.55–3.03 Å
Ni ×1 at 0.2235 0.6045 0.8903; neighbours 4 P at 2.27–2.32 Å, 3 Ni at 2.52–2.62 Å, 7 Fe at 2.55–3.03 Å
Ni ×1 at 0.7253 0.3965 0.1107; neighbours 4 P at 2.29–2.32 Å, 4 Ni at 2.52–2.63 Å, 6 Fe at 2.67–2.99 Å
P ×1 at 0.0272 0.6604 0.2519; neighbours 5 Ni at 2.19–2.33 Å, 4 Fe at 2.29–2.39 Å
P ×1 at 0.3575 0.6600 0.5854; neighbours 5 Ni at 2.19–2.33 Å, 4 Fe at 2.31–2.40 Å
P ×1 at 0.6900 0.6564 0.9196; neighbours 5 Ni at 2.20–2.32 Å, 4 Fe at 2.31–2.40 Å
P ×1 at 0.2689 0.3445 0.0806; neighbours 5 Ni at 2.20–2.33 Å, 4 Fe at 2.31–2.40 Å
P ×1 at 0.6113 0.3414 0.4142; neighbours 3 Ni at 2.21–2.37 Å, 6 Fe at 2.29–2.37 Å
P ×1 at 0.9424 0.3419 0.7475; neighbours 3 Ni at 2.21–2.37 Å, 6 Fe at 2.29–2.37 Å
P ×1 at 0.5796 0.7596 0.1134; neighbours 5 Ni at 2.22–2.35 Å, 4 Fe at 2.27–2.37 Å
P ×1 at 0.9176 0.7542 0.4462; neighbours 4 Ni at 2.21–2.36 Å, 5 Fe at 2.29–2.36 Å
P ×1 at 0.2489 0.7542 0.7799; neighbours 4 Ni at 2.20–2.36 Å, 5 Fe at 2.29–2.37 Å
P ×1 at 0.7867 0.2429 0.2200; neighbours 5 Ni at 2.21–2.36 Å, 4 Fe at 2.28–2.36 Å
P ×1 at 0.1184 0.2427 0.5532; neighbours 4 Ni at 2.22–2.37 Å, 5 Fe at 2.28–2.37 Å
P ×1 at 0.4506 0.2416 0.8862; neighbours 4 Ni at 2.22–2.36 Å, 5 Fe at 2.28–2.37 Å
Volume 133.0 Å³ per formula unit, formation energy -0.376 eV/atom

### FeNiP
Space group P-62m (No. 189), 9 atoms in the conventional cell
Cell: a = 5.774 Å, c = 3.421 Å
Fe ×3 at 0.0000 0.4031 0.5000; neighbours 5 P at 2.33–2.45 Å, 6 Ni at 2.61–2.66 Å, 6 Fe at 3.05–3.42 Å
Ni ×3 at 0.0000 0.7441 0.0000; neighbours 4 P at 2.18–2.26 Å, 2 Ni at 2.56 Å, 6 Fe at 2.61–2.66 Å
P ×2 at 0.3333 0.6667 0.0000; neighbours 3 Ni at 2.18 Å, 6 Fe at 2.45 Å
P ×1 at 0.0000 0.0000 0.5000; neighbours 6 Ni at 2.26 Å, 3 Fe at 2.33 Å
Volume 32.9 Å³ per formula unit, formation energy -0.474 eV/atom

### Fe3NiP4
Space group Pm (No. 6), 8 atoms in the conventional cell
Cell: a = 5.048 Å, b = 3.247 Å, c = 5.631 Å, β = 90.23 °
Fe ×1 at 0.9998 0.5000 0.8002; neighbours 6 P at 2.22–2.34 Å, 2 Ni at 2.58–2.60 Å, 4 Fe at 2.77–3.25 Å
Fe ×1 at 0.4983 0.0000 0.2972; neighbours 6 P at 2.24–2.37 Å, 4 Fe at 2.58–3.25 Å, 2 Ni at 2.78 Å
Fe ×1 at 0.9974 0.0000 0.1994; neighbours 6 P at 2.18–2.30 Å, 6 Fe at 2.58–3.25 Å
Ni ×1 at 0.5013 0.5000 0.6983; neighbours 6 P at 2.24–2.40 Å, 4 Fe at 2.58–2.78 Å
P ×1 at 0.6989 0.5000 0.0861; neighbours 5 Fe at 2.22–2.30 Å, 1 Ni at 2.40 Å
P ×1 at 0.1844 0.5000 0.4194; neighbours 1 Ni at 2.24 Å, 5 Fe at 2.25–2.37 Å
P ×1 at 0.3011 0.0000 0.9256; neighbours 4 Fe at 2.18–2.33 Å, 2 Ni at 2.30 Å
P ×1 at 0.8188 0.0000 0.5738; neighbours 4 Fe at 2.24–2.30 Å, 2 Ni at 2.39 Å
Volume 92.3 Å³ per formula unit, formation energy -0.518 eV/atom

### NiFeP2S6
Space group C2 (No. 5), 20 atoms in the conventional cell
Cell: a = 5.866 Å, b = 10.190 Å, c = 6.661 Å, β = 106.94 °
Fe ×2 at 0.0000 0.6705 0.0000; neighbours 6 S at 2.50–2.55 Å
Ni ×2 at 0.5000 0.8321 0.0000; neighbours 6 S at 2.46 Å
P ×4 at 0.0557 0.9999 0.1696; neighbours 3 S at 2.03 Å, 1 P at 2.16 Å
S ×4 at 0.7436 0.9949 0.2434; neighbours 1 P at 2.03 Å, 1 Ni at 2.46 Å, 1 Fe at 2.55 Å
S ×4 at 0.2555 0.8343 0.2453; neighbours 1 P at 2.03 Å, 1 Ni at 2.47 Å, 1 Fe at 2.50 Å
S ×4 at 0.7413 0.6698 0.2469; neighbours 1 P at 2.03 Å, 1 Ni at 2.47 Å, 1 Fe at 2.54 Å
Volume 190.4 Å³ per formula unit, formation energy -0.431 eV/atom

### Ni4PdFe4S8
Space group F-43m (No. 216), 68 atoms in the conventional cell
Cell: a = 10.186 Å
Fe ×16 at 0.3748 0.3748 0.3748; neighbours 4 S at 2.21–2.23 Å
Ni ×16 at 0.6228 0.6228 0.1228; neighbours 4 S at 2.17–2.24 Å
Pd ×4 at 0.2500 0.7500 0.2500; neighbours 6 S at 2.51 Å
S ×24 at 0.2500 0.5037 0.2500; neighbours 2 Fe at 2.23 Å, 2 Ni at 2.24 Å, 1 Pd at 2.51 Å
S ×4 at 0.5000 0.5000 0.5000; neighbours 4 Fe at 2.21 Å
S ×4 at 0.5000 0.5000 0.0000; neighbours 4 Ni at 2.17 Å
Volume 264.2 Å³ per formula unit, formation energy -0.459 eV/atom

### PrFeNi4
Space group P-6m2 (No. 187), 6 atoms in the conventional cell
Cell: a = 5.008 Å, c = 3.933 Å
Pr ×1 at 0.6667 0.3333 0.5000; neighbours 15 Ni at 2.89–3.18 Å, 3 Fe at 2.89 Å, 8 Pr at 3.93–5.01 Å
Fe ×1 at 0.0000 0.0000 0.5000; neighbours 9 Ni at 2.45–2.89 Å, 3 Pr at 2.89 Å
Ni ×1 at 0.3333 0.6667 0.5000; neighbours 6 Ni at 2.44 Å, 3 Fe at 2.89 Å, 3 Pr at 2.89 Å
Ni ×3 at 0.6649 0.8325 0.0000; neighbours 6 Ni at 2.44–2.52 Å, 2 Fe at 2.45 Å, 4 Pr at 3.18 Å
Volume 85.4 Å³ per formula unit, formation energy -0.208 eV/atom

### FeNiPt6
Space group P4/mmm (No. 123), 8 atoms in the conventional cell
Cell: a = 3.841 Å, c = 7.679 Å
Fe ×1 at 0.5000 0.5000 0.0000; neighbours 12 Pt at 2.72 Å
Ni ×1 at 0.5000 0.5000 0.5000; neighbours 12 Pt at 2.72 Å
Pt ×1 at 0.0000 0.0000 0.0000; neighbours 8 Pt at 2.72 Å, 4 Fe at 2.72 Å
Pt ×1 at 0.0000 0.0000 0.5000; neighbours 8 Pt at 2.72 Å, 4 Ni at 2.72 Å
Pt ×4 at 0.0000 0.5000 0.2500; neighbours 8 Pt at 2.72 Å, 2 Fe at 2.72 Å, 2 Ni at 2.72 Å
Volume 113.3 Å³ per formula unit, formation energy -0.182 eV/atom

### FeNiPt2
Space group P4/mmm (No. 123), 4 atoms in the conventional cell
Cell: a = 2.698 Å, c = 7.292 Å
Fe ×1 at 0.5000 0.5000 0.0000; neighbours 8 Pt at 2.65 Å, 4 Fe at 2.70 Å
Ni ×1 at 0.5000 0.5000 0.5000; neighbours 8 Pt at 2.63 Å, 4 Ni at 2.70 Å
Pt ×2 at 0.0000 0.0000 0.2522; neighbours 4 Ni at 2.63 Å, 4 Fe at 2.65 Å, 4 Pt at 2.70 Å
Volume 53.1 Å³ per formula unit, formation energy -0.225 eV/atom